## Relaxed crystal structures (calculated, from a machine-learned potential, ±0.05 eV per atom)

Ca8Mn7CrO23
Space group P1 (No. 1), 156 atoms in the conventional cell
Cell: a = 10.575 Å, b = 10.587 Å, c = 14.980 Å, α = 89.99 °, β = 89.87 °, γ = 89.84 °
Ca: neighbours 8 to 12 O at 2.23–3.15 Å
Mn: neighbours 4 to 6 O at 1.80–2.54 Å
Cr: neighbours 4 to 6 O at 1.71–2.12 Å
O: neighbours 0 to 2 Mn at 1.80–2.54 Å, 2 to 4 Ca at 2.23–3.15 Å, 0 to 2 Cr at 1.71–2.12 Å
Volume 419.3 Å³ per formula unit, formation energy -99.78 eV per formula unit

Zr6FeBi2
Space group P-62m (No. 189), 9 atoms in the conventional cell
Cell: a = 7.851 Å, c = 3.645 Å
Zr ×3; neighbours 2 Fe at 2.61 Å, 2 Bi at 3.06 Å, 10 Zr at 3.25–3.64 Å
Zr ×3; neighbours 4 Bi at 3.03 Å, 1 Fe at 3.09 Å, 12 Zr at 3.26–4.18 Å
Fe ×1; neighbours 9 Zr at 2.61–3.09 Å
Bi ×2; neighbours 9 Zr at 3.03–3.06 Å, 2 Bi at 3.64 Å
Volume 194.6 Å³ per formula unit, formation energy -3.72 eV per formula unit
Same arrangement of atoms: Zr6NiBi2

CN2O
Space group P1 (No. 1), 8 atoms in the conventional cell
Cell: a = 4.290 Å, b = 4.519 Å, c = 5.849 Å, α = 89.79 °, β = 89.57 °, γ = 89.95 °
C ×1; neighbours 1 O at 1.19 Å, 2 N at 1.37 Å
C ×1; neighbours 1 O at 1.19 Å, 2 N at 1.37 Å
N ×1; neighbours 1 N at 1.31 Å, 1 C at 1.37 Å
N ×1; neighbours 1 N at 1.31 Å, 1 C at 1.37 Å
N ×1; neighbours 1 N at 1.31 Å, 1 C at 1.37 Å
N ×1; neighbours 1 N at 1.31 Å, 1 C at 1.37 Å
O ×1; neighbours 1 C at 1.19 Å
O ×1; neighbours 1 C at 1.19 Å
Volume 56.7 Å³ per formula unit, formation energy 2.33 eV per formula unit

Bi4O5
Space group Cc (No. 9), 36 atoms in the conventional cell
Cell: a = 10.414 Å, b = 11.377 Å, c = 5.503 Å, β = 95.58 °
Bi ×4; neighbours 3 O at 2.17–2.47 Å
Bi ×4; neighbours 4 O at 2.12–2.27 Å
Bi ×4; neighbours 5 O at 2.15–2.78 Å
Bi ×4; neighbours 5 O at 2.10–2.57 Å
O ×4; neighbours 3 Bi at 2.10–2.44 Å
O ×4; neighbours 3 Bi at 2.15–2.33 Å
O ×4; neighbours 3 Bi at 2.12–2.47 Å
O ×4; neighbours 4 Bi at 2.19–2.78 Å
O ×4; neighbours 4 Bi at 2.19–2.57 Å
Volume 162.2 Å³ per formula unit, formation energy -8.35 eV per formula unit

MgFeTiP3O12
Space group R3c (No. 161), 108 atoms in the conventional cell
Cell: a = 8.504 Å, c = 20.378 Å
Mg ×6; neighbours 6 O at 2.11–2.14 Å
Ti ×6; neighbours 6 O at 1.85–2.05 Å
Fe ×6; neighbours 6 O at 1.90–2.05 Å
P ×18; neighbours 4 O at 1.50–1.55 Å
O ×18; neighbours 1 P at 1.50 Å, 1 Fe at 1.90 Å
O ×18; neighbours 1 P at 1.54 Å, 1 Ti at 2.05 Å, 1 Mg at 2.14 Å
O ×18; neighbours 1 P at 1.53 Å, 1 Fe at 2.05 Å, 1 Mg at 2.11 Å
O ×18; neighbours 1 P at 1.55 Å, 1 Ti at 1.85 Å
Volume 212.7 Å³ per formula unit, formation energy -48.04 eV per formula unit
Same arrangement of atoms: MnCrTiP3O12, CdFeTiP3O12, AgMgTiP3O12, NaInNbP3O12

Rb2NaGaBr6
Space group Fm-3m (No. 225), 40 atoms in the conventional cell
Cell: a = 10.674 Å
Rb ×8; neighbours 12 Br at 3.78 Å
Na ×4; neighbours 6 Br at 2.83 Å
Ga ×4; neighbours 6 Br at 2.51 Å
Br ×24; neighbours 1 Ga at 2.51 Å, 1 Na at 2.83 Å, 4 Rb at 3.78 Å
Volume 304.1 Å³ per formula unit, formation energy -15.41 eV per formula unit
Same arrangement of atoms: Sr2CeNbO6, Cs2NaAuF6, K2CuPrBr6, Sr2InBiO6


## Relaxed crystal structures (±0.9 kcal/mol per atom)

### KSbP2Se6
Space group P2_1 (No. 4), 20 atoms in the conventional cell
Cell: a = 6.840 Å, b = 7.828 Å, c = 10.055 Å, β = 91.34 °
K ×2 at 0.8098 0.6611 0.9976
Sb ×2 at 0.6830 0.9408 0.5153
P ×2 at 0.7027 0.1513 0.8044
P ×2 at 0.1917 0.8648 0.3230
Se ×2 at 0.4213 0.0629 0.3232
Se ×2 at 0.9156 0.9509 0.7702
Se ×2 at 0.6666 0.2443 0.0006
Se ×2 at 0.5648 0.5714 0.3094
Se ×2 at 0.1550 0.7455 0.5231
Se ×2 at 0.0801 0.4588 0.7615
Volume 269.1 Å³ per formula unit, formation energy -99 kcal/mol

### NaUTe2O8
Space group Pc (No. 7), 24 atoms in the conventional cell
Cell: a = 7.736 Å, b = 5.838 Å, c = 10.887 Å, β = 134.61 °
Na ×2 at 0.9885 0.9161 0.4939
U ×2 at 0.4732 0.9746 0.0014
Te ×2 at 0.0422 0.4049 0.7432
Te ×2 at 0.5490 0.4341 0.2622
O ×2 at 0.2583 0.8351 0.9948
O ×2 at 0.6842 0.1051 0.0029
O ×2 at 0.7747 0.2912 0.6969
O ×2 at 0.3719 0.3153 0.3088
O ×2 at 0.1709 0.1487 0.7324
O ×2 at 0.6739 0.1620 0.2627
O ×2 at 0.8656 0.4985 0.5085
O ×2 at 0.2697 0.3214 0.9922
Volume 175.0 Å³ per formula unit, formation energy -526 kcal/mol

### MgNiV2Te2O10
Space group P-1 (No. 2), 16 atoms in the conventional cell
Cell: a = 5.058 Å, b = 6.370 Å, c = 6.472 Å, α = 78.97 °, β = 75.37 °, γ = 72.05 °
Mg ×1 at 0.0000 0.0000 0.5000
V ×2 at 0.2735 0.3988 0.1149
Ni ×1 at 0.0000 0.0000 0.0000
Te ×2 at 0.5658 0.7398 0.3606
O ×2 at 0.3397 0.7005 0.0255
O ×2 at 0.8226 0.8473 0.7937
O ×2 at 0.2076 0.0647 0.6833
O ×2 at 0.1641 0.4344 0.8354
O ×2 at 0.3213 0.4464 0.3979
Volume 190.5 Å³ per formula unit, formation energy -666 kcal/mol

### Ba4Cu3TiO9
Space group Pm-3n (No. 223), 34 atoms in the conventional cell
Cell: a = 7.847 Å
Ba ×8 at 0.2500 0.2500 0.2500
Ti ×2 at 0.5000 0.5000 0.5000
Cu ×6 at 0.5000 0.0000 0.5000
O ×6 at 0.0000 0.5000 0.2500
O ×12 at 0.5000 0.5000 0.2470
Volume 241.6 Å³ per formula unit, formation energy -920 kcal/mol
Same arrangement of atoms: Ba4Cu3PbO9, Ba4Cu3YbO9, Ba4Cu3YO9

### BaMgCoO3
Space group Cm (No. 8), 12 atoms in the conventional cell
Cell: a = 11.340 Å, b = 3.514 Å, c = 4.239 Å, β = 111.76 °
Ba ×2 at 0.8314 0.0000 0.8362
Mg ×2 at 0.0247 0.5000 0.5259
Co ×2 at 0.6449 0.5000 0.1519
O ×2 at 0.0445 0.5000 0.0400
O ×2 at 0.8349 0.5000 0.3314
O ×2 at 0.6192 0.5000 0.6145
Volume 78.4 Å³ per formula unit, formation energy -331 kcal/mol

### BaMnNb2O6
Space group Fm-3m (No. 225), 40 atoms in the conventional cell
Cell: a = 8.045 Å
Ba ×4 at 0.0000 0.0000 0.5000
Mn ×4 at 0.0000 0.0000 0.0000
Nb ×8 at 0.7500 0.7500 0.7500
O ×24 at 0.7500 0.7500 0.0000
Volume 130.2 Å³ per formula unit, formation energy -601 kcal/mol
Same arrangement of atoms: LiLaTi2O6

### YUO4
Space group I4_1/amd (No. 141), 24 atoms in the conventional cell, origin choice 2
Cell: a = 5.317 Å, c = 10.596 Å
Y ×4 at 0.5000 0.2500 0.6250
U ×4 at 0.0000 0.7500 0.6250
O ×16 at 0.7500 0.9886 0.7500
Volume 74.9 Å³ per formula unit, formation energy -532 kcal/mol
Same arrangement of atoms: HoPaO4, NaHoF4, NaErF4, NdPaO4

### LiZnPO4
Space group Cc (No. 9), 224 atoms in the conventional cell
Cell: a = 17.194 Å, b = 9.709 Å, c = 16.094 Å, β = 98.86 °
Li ×4 at 0.2262 0.9141 0.4987
Li ×4 at 0.0063 0.1944 0.4970
Li ×4 at 0.4206 0.6610 0.7465
Li ×4 at 0.3861 0.1828 0.7473
Li ×4 at 0.2563 0.4462 0.4965
Li ×4 at 0.1396 0.4374 0.7472
Li ×4 at 0.1675 0.0925 0.2487
Li ×4 at 0.4756 0.8361 0.9973
Zn ×4 at 0.3575 0.5888 0.3710
Zn ×4 at 0.1641 0.1608 0.6223
Zn ×4 at 0.4428 0.0612 0.1213
Zn ×4 at 0.1953 0.6854 0.6216
Zn ×4 at 0.3265 0.9454 0.8727
Zn ×4 at 0.4167 0.5911 0.1210
Zn ×4 at 0.1082 0.3378 0.3724
Zn ×4 at 0.0757 0.1925 0.8719
P ×4 at 0.2304 0.1875 0.8112
P ×4 at 0.2609 0.3418 0.3092
P ×4 at 0.3228 0.8410 0.0601
P ×4 at 0.0089 0.9070 0.8090
P ×4 at 0.4818 0.9378 0.8107
P ×4 at 0.0748 0.0924 0.0602
P ×4 at 0.3525 0.3126 0.0582
P ×4 at 0.1010 0.5628 0.0586
O ×4 at 0.2391 0.1005 0.5480
O ×4 at 0.3188 0.3152 0.5729
O ×4 at 0.0682 0.0632 0.5738
O ×4 at 0.1623 0.7186 0.3261
O ×4 at 0.2214 0.3755 0.3864
O ×4 at 0.0801 0.6615 0.9840
O ×4 at 0.2079 0.4018 0.2320
O ×4 at 0.3810 0.5963 0.6351
O ×4 at 0.3745 0.9044 0.1373
O ×4 at 0.0912 0.1571 0.3201
O ×4 at 0.0015 0.3398 0.8860
O ×4 at 0.4536 0.3440 0.7347
O ×4 at 0.0531 0.5250 0.7972
O ×4 at 0.3435 0.5952 0.8209
O ×4 at 0.0297 0.5235 0.5735
O ×4 at 0.4182 0.2145 0.0415
O ×4 at 0.3633 0.1241 0.4840
O ×4 at 0.2052 0.0942 0.7347
O ×4 at 0.1675 0.4664 0.0420
O ×4 at 0.4134 0.0310 0.8261
O ×4 at 0.0162 0.9376 0.2943
O ×4 at 0.4711 0.3782 0.8881
O ×4 at 0.2665 0.8143 0.7965
O ×4 at 0.3011 0.2747 0.7953
O ×4 at 0.2528 0.9069 0.3878
O ×4 at 0.4585 0.1508 0.2315
O ×4 at 0.3299 0.4093 0.9829
O ×4 at 0.4917 0.3458 0.5488
O ×4 at 0.1273 0.6517 0.1372
O ×4 at 0.1286 0.8448 0.6359
O ×4 at 0.2815 0.7728 0.5751
O ×4 at 0.1140 0.1237 0.9827
Volume 83.0 Å³ per formula unit, formation energy -401 kcal/mol